Crystal structures (calculated, ±5 kJ/mol per atom)

### Mg4Si7
Space group P1 (No. 1), 22 atoms in the conventional cell
Cell: a = 4.257 Å, b = 6.856 Å, c = 13.716 Å, α = 84.57 °, β = 88.09 °, γ = 83.91 °
Mg ×1 at 0.2629 0.0305 0.9235; neighbours 10 Si at 2.78–3.13 Å, 1 Mg at 3.25 Å
Mg ×1 at 0.2333 0.3760 0.5106; neighbours 4 Si at 2.66–2.71 Å, 8 Mg at 3.04–3.35 Å
Mg ×1 at 0.7757 0.2300 0.3428; neighbours 6 Si at 2.80–2.94 Å, 4 Mg at 3.35–3.46 Å
Mg ×1 at 0.7035 0.5398 0.6589; neighbours 6 Si at 2.79–2.99 Å, 5 Mg at 3.17–3.32 Å
Mg ×1 at 0.1813 0.4937 0.8431; neighbours 8 Si at 2.73–2.99 Å, 3 Mg at 3.25–3.32 Å
Mg ×1 at 0.7567 0.6839 0.1943; neighbours 8 Si at 2.76–3.05 Å, 1 Mg at 3.21 Å
Mg ×1 at 0.7010 0.6926 0.4281; neighbours 7 Si at 2.73–2.99 Å, 6 Mg at 3.13–3.46 Å
Mg ×1 at 0.7483 0.0578 0.5822; neighbours 8 Si at 2.72–3.14 Å, 4 Mg at 3.04–3.45 Å
Si ×1 at 0.7150 0.3238 0.9504; neighbours 3 Si at 2.38–2.48 Å, 4 Mg at 2.73–2.98 Å
Si ×1 at 0.8367 0.7437 0.9872; neighbours 4 Si at 2.40–2.49 Å, 4 Mg at 2.85–3.07 Å
Si ×1 at 0.3702 0.5789 0.0311; neighbours 4 Si at 2.39–2.49 Å, 2 Mg at 2.86–3.01 Å
Si ×1 at 0.4024 0.3733 0.1819; neighbours 3 Si at 2.36–2.39 Å, 2 Mg at 2.76–2.80 Å
Si ×1 at 0.1857 0.7436 0.5615; neighbours 2 Si at 2.39–2.42 Å, 6 Mg at 2.66–2.87 Å
Si ×1 at 0.2844 0.0198 0.4451; neighbours 2 Si at 2.36–2.42 Å, 6 Mg at 2.67–2.91 Å
Si ×1 at 0.2524 0.0641 0.1497; neighbours 4 Si at 2.33–2.44 Å, 1 Mg at 3.13 Å
Si ×1 at 0.7393 0.8236 0.8095; neighbours 4 Si at 2.45–2.50 Å, 3 Mg at 2.80–2.99 Å
Si ×1 at 0.2150 0.2247 0.7001; neighbours 3 Si at 2.47–2.51 Å, 5 Mg at 2.71–2.99 Å
Si ×1 at 0.7699 0.0427 0.0672; neighbours 4 Si at 2.38–2.44 Å, 3 Mg at 2.83–2.98 Å
Si ×1 at 0.2259 0.5280 0.3240; neighbours 2 Si at 2.37–2.39 Å, 7 Mg at 2.67–3.05 Å
Si ×1 at 0.7066 0.1921 0.7951; neighbours 4 Si at 2.39–2.51 Å, 5 Mg at 2.78–3.14 Å
Si ×1 at 0.2374 0.8622 0.7180; neighbours 4 Si at 2.39–2.49 Å, 4 Mg at 2.94–3.14 Å
Si ×1 at 0.1891 0.8789 0.2994; neighbours 3 Si at 2.33–2.39 Å, 5 Mg at 2.88–3.03 Å
Volume 198.1 Å³ per formula unit, formation energy 147 kJ/mol

---

### Mg4Si3
Space group P1 (No. 1), 14 atoms in the conventional cell
Cell: a = 5.553 Å, b = 7.522 Å, c = 7.578 Å, α = 116.85 °, β = 90.52 °, γ = 110.43 °
Mg ×1 at 0.8145 0.1805 0.6847; neighbours 7 Si at 2.78–2.95 Å, 4 Mg at 3.09–3.30 Å
Mg ×1 at 0.5006 0.9549 0.9472; neighbours 6 Si at 2.75–3.14 Å, 6 Mg at 3.00–3.32 Å
Mg ×1 at 0.1196 0.6192 0.5464; neighbours 5 Si at 2.72–3.14 Å, 6 Mg at 2.78–3.36 Å
Mg ×1 at 0.6296 0.6342 0.5909; neighbours 4 Si at 2.75–2.82 Å, 6 Mg at 2.78–3.27 Å
Mg ×1 at 0.4262 0.8229 0.2853; neighbours 5 Si at 2.80–3.12 Å, 6 Mg at 2.97–3.33 Å
Mg ×1 at 0.4885 0.4034 0.1207; neighbours 7 Si at 2.78–2.95 Å, 5 Mg at 2.97–3.12 Å
Mg ×1 at 0.9093 0.6633 0.9734; neighbours 5 Si at 2.74–3.12 Å, 7 Mg at 3.06–3.36 Å
Mg ×1 at 0.1464 0.1611 0.3220; neighbours 6 Si at 2.66–3.06 Å, 6 Mg at 3.07–3.33 Å
Si ×1 at 0.6797 0.2480 0.3515; neighbours 1 Si at 2.54 Å, 8 Mg at 2.72–2.93 Å
Si ×1 at 0.2903 0.1140 0.6846; neighbours 3 Si at 2.44–2.63 Å, 7 Mg at 2.78–3.14 Å
Si ×1 at 0.0254 0.0106 0.9034; neighbours 2 Si at 2.44–2.51 Å, 7 Mg at 2.76–2.95 Å
Si ×1 at 0.9604 0.3517 0.1234; neighbours 2 Si at 2.51–2.54 Å, 7 Mg at 2.78–3.12 Å
Si ×1 at 0.9302 0.8199 0.3798; neighbours 1 Si at 2.54 Å, 8 Mg at 2.66–2.95 Å
Si ×1 at 0.3289 0.5163 0.8367; neighbours 1 Si at 2.63 Å, 8 Mg at 2.75–3.03 Å
Volume 129.7 Å³ per formula unit, formation energy 26 kJ/mol

---

### MgSi2
Space group P2_1/m (No. 11), 12 atoms in the conventional cell
Cell: a = 7.658 Å, b = 3.684 Å, c = 7.871 Å, β = 94.14 °
Mg ×2 at 0.7955 0.7500 0.4249; neighbours 7 Si at 2.69–3.13 Å, 2 Mg at 3.29 Å
Mg ×2 at 0.1404 0.7500 0.9117; neighbours 7 Si at 2.79–3.12 Å, 4 Mg at 3.22–3.29 Å
Si ×2 at 0.9066 0.2500 0.7354; neighbours 2 Si at 2.37 Å, 6 Mg at 2.69–3.13 Å
Si ×2 at 0.5862 0.7500 0.0542; neighbours 3 Si at 2.39–2.42 Å, 2 Mg at 2.79 Å
Si ×2 at 0.4736 0.7500 0.5917; neighbours 3 Si at 2.37–2.39 Å, 3 Mg at 2.76–2.88 Å
Si ×2 at 0.2764 0.2500 0.2128; neighbours 4 Si at 2.37–2.42 Å, 3 Mg at 2.94–3.12 Å
Volume 55.4 Å³ per formula unit, formation energy 31 kJ/mol

---

### Mg2Si3
Space group P-1 (No. 2), 10 atoms in the conventional cell
Cell: a = 4.414 Å, b = 5.504 Å, c = 8.251 Å, α = 90.46 °, β = 105.26 °, γ = 113.53 °
Mg ×2 at 0.3635 0.7103 0.5191; neighbours 8 Si at 2.84–3.09 Å, 5 Mg at 2.98–3.33 Å
Mg ×2 at 0.2516 0.8773 0.1273; neighbours 9 Si at 2.75–3.09 Å, 4 Mg at 3.28–3.34 Å
Si ×2 at 0.5637 0.4791 0.1497; neighbours 4 Si at 2.42–2.46 Å, 4 Mg at 2.92–3.02 Å
Si ×2 at 0.0068 0.3010 0.2141; neighbours 3 Si at 2.38–2.46 Å, 7 Mg at 2.75–3.09 Å
Si ×2 at 0.8683 0.8988 0.3423; neighbours 3 Si at 2.38–2.59 Å, 6 Mg at 2.79–3.09 Å
Volume 87.9 Å³ per formula unit, formation energy 53 kJ/mol

---

### Mg6Si5
Space group Pm (No. 6), 22 atoms in the conventional cell
Cell: a = 7.087 Å, b = 4.277 Å, c = 14.193 Å, β = 103.24 °
Mg ×1 at 0.4563 0.0000 0.9507; neighbours 5 Si at 2.82–3.08 Å, 6 Mg at 3.14–3.48 Å
Mg ×1 at 0.7633 0.0000 0.5584; neighbours 6 Si at 2.66–3.07 Å, 6 Mg at 3.18–3.45 Å
Mg ×1 at 0.2448 0.5000 0.2555; neighbours 6 Si at 2.76–3.00 Å, 6 Mg at 3.06–3.44 Å
Mg ×1 at 0.9919 0.0000 0.7802; neighbours 7 Si at 2.87–3.05 Å, 5 Mg at 3.12–3.40 Å
Mg ×1 at 0.4644 0.0000 0.7068; neighbours 5 Si at 2.73–3.00 Å, 6 Mg at 3.13–3.48 Å
Mg ×1 at 0.5997 0.0000 0.2159; neighbours 6 Si at 2.65–3.01 Å, 5 Mg at 3.03–3.44 Å
Mg ×1 at 0.9826 0.5000 0.4247; neighbours 6 Si at 2.52–2.98 Å, 4 Mg at 3.10–3.45 Å
Mg ×1 at 0.4223 0.5000 0.5186; neighbours 8 Si at 2.76–3.07 Å, 5 Mg at 3.10–3.38 Å
Mg ×1 at 0.6809 0.5000 0.8530; neighbours 4 Si at 2.66–2.72 Å, 8 Mg at 3.00–3.42 Å
Mg ×1 at 0.1854 0.0000 0.0973; neighbours 4 Si at 2.64–2.74 Å, 8 Mg at 3.02–3.38 Å
Mg ×1 at 0.8170 0.5000 0.1004; neighbours 5 Si at 2.76–3.02 Å, 7 Mg at 3.29–3.42 Å
Mg ×1 at 0.1068 0.5000 0.9433; neighbours 4 Si at 2.65–2.81 Å, 8 Mg at 3.00–3.36 Å
Si ×1 at 0.1421 0.0000 0.5580; neighbours 3 Si at 2.43–2.55 Å, 6 Mg at 2.69–3.06 Å
Si ×1 at 0.1757 0.0000 0.3916; neighbours 3 Si at 2.29–2.43 Å, 6 Mg at 2.64–3.07 Å
Si ×1 at 0.4238 0.5000 0.0914; neighbours 9 Mg at 2.70–2.97 Å
Si ×1 at 0.2869 0.5000 0.7988; neighbours 1 Si at 2.42 Å, 8 Mg at 2.65–3.08 Å
Si ×1 at 0.7387 0.5000 0.6742; neighbours 1 Si at 2.49 Å, 8 Mg at 2.66–3.00 Å
Si ×1 at 0.4988 0.0000 0.3919; neighbours 3 Si at 2.29–2.36 Å, 4 Mg at 2.66–2.92 Å
Si ×1 at 0.6195 0.5000 0.3667; neighbours 2 Si at 2.36 Å, 5 Mg at 2.52–3.01 Å
Si ×1 at 0.0680 0.5000 0.6401; neighbours 4 Si at 2.42–2.55 Å, 5 Mg at 2.98–3.07 Å
Si ×1 at 0.8561 0.0000 0.9560; neighbours 9 Mg at 2.71–3.02 Å
Si ×1 at 0.9787 0.0000 0.2300; neighbours 1 Si at 2.40 Å, 6 Mg at 2.64–2.88 Å
Volume 209.4 Å³ per formula unit, formation energy 0 kJ/mol

---

### Mg4Si3
Space group P1 (No. 1), 14 atoms in the conventional cell
Cell: a = 5.278 Å, b = 6.322 Å, c = 8.832 Å, α = 100.90 °, β = 106.00 °, γ = 100.73 °
Mg ×1 at 0.7605 0.5066 0.8127; neighbours 6 Si at 2.68–2.85 Å, 6 Mg at 3.10–3.32 Å
Mg ×1 at 0.5337 0.1781 0.0688; neighbours 5 Si at 2.74–3.12 Å, 5 Mg at 3.10–3.36 Å
Mg ×1 at 0.2270 0.7998 0.3858; neighbours 5 Si at 2.58–2.99 Å, 7 Mg at 2.86–3.50 Å
Mg ×1 at 0.8514 0.1359 0.5389; neighbours 5 Si at 2.68–2.98 Å, 7 Mg at 2.98–3.50 Å
Mg ×1 at 0.6180 0.6904 0.1449; neighbours 5 Si at 2.84–2.92 Å, 5 Mg at 3.10–3.42 Å
Mg ×1 at 0.2313 0.6914 0.6866; neighbours 5 Si at 2.58–2.93 Å, 7 Mg at 2.86–3.50 Å
Mg ×1 at 0.2959 0.3057 0.3773; neighbours 5 Si at 2.78–3.10 Å, 6 Mg at 3.17–3.44 Å
Mg ×1 at 0.8702 0.0165 0.8514; neighbours 5 Si at 2.70–2.83 Å, 7 Mg at 2.98–3.44 Å
Si ×1 at 0.3979 0.1114 0.6795; neighbours 1 Si at 2.44 Å, 7 Mg at 2.66–3.10 Å
Si ×1 at 0.2557 0.3904 0.8469; neighbours 2 Si at 2.44–2.54 Å, 7 Mg at 2.58–2.90 Å
Si ×1 at 0.1190 0.8437 0.0920; neighbours 6 Mg at 2.58–2.92 Å, 1 Si at 2.61 Å
Si ×1 at 0.6838 0.7060 0.5536; neighbours 1 Si at 2.42 Å, 7 Mg at 2.69–2.93 Å
Si ×1 at 0.0807 0.4254 0.0893; neighbours 2 Si at 2.54–2.61 Å, 7 Mg at 2.76–3.12 Å
Si ×1 at 0.8246 0.4487 0.3725; neighbours 1 Si at 2.42 Å, 7 Mg at 2.68–2.92 Å
Volume 134.6 Å³ per formula unit, formation energy 9 kJ/mol